# Relaxed crystal structure (computed, from a machine-learned potential, ±0.03 eV/atom)

CdC2N4S2Cl2
Space group P2_1 (No. 4), 22 atoms in the conventional cell
Cell: a = 8.359 Å, b = 4.143 Å, c = 12.277 Å, β = 102.70 °
Cd ×2 at 0.4793 0.4963 0.7703; neighbours 2 N at 2.20–2.29 Å, 2 Cl at 2.52–2.62 Å
C ×2 at 0.3213 0.8052 0.4064; neighbours 2 N at 1.18–1.29 Å
C ×2 at 0.1553 0.3543 0.8853; neighbours 2 N at 1.16–1.33 Å
S ×2 at 0.3068 0.8651 0.6079; neighbours 1 N at 1.64 Å, 1 Cl at 2.06 Å
S ×2 at 0.1095 0.0996 0.0699; neighbours 2 N at 1.71 Å
N ×2 at 0.3215 0.9069 0.3167; neighbours 1 C at 1.18 Å, 1 Cd at 2.20 Å
N ×2 at 0.2404 0.3668 0.8228; neighbours 1 C at 1.16 Å, 1 Cd at 2.29 Å
N ×2 at 0.3250 0.6521 0.4986; neighbours 1 C at 1.29 Å, 1 S at 1.64 Å
N ×2 at 0.0539 0.3402 0.9549; neighbours 1 C at 1.33 Å, 2 S at 1.71 Å
Cl ×2 at 0.5727 0.9808 0.8915; neighbours 2 Cd at 2.52–2.62 Å
Cl ×2 at 0.0661 0.8248 0.6219; neighbours 1 S at 2.06 Å
Volume 207.4 Å³ per formula unit, formation energy 0.209 eV/atom

# Relaxed crystal structures (±3 kJ/mol per atom)

FeBO3
Space group P6_3/mmc (No. 194), 10 atoms in the conventional cell
Cell: a = 4.939 Å, c = 5.365 Å
Fe ×2 at 0.0000 0.0000 0.0000; neighbours 6 O at 2.00 Å
B ×2 at 0.3333 0.6667 0.2500; neighbours 3 O at 1.37 Å
O ×6 at 0.1732 0.3464 0.2500; neighbours 1 B at 1.37 Å, 2 Fe at 2.00 Å
Volume 56.7 Å³ per formula unit, formation energy -994 kJ/mol

---

LiMn2O3F
Space group Pnma (No. 62), 28 atoms in the conventional cell
Cell: a = 5.717 Å, b = 5.998 Å, c = 8.579 Å
Li ×4 at 0.9728 0.7500 0.6466; neighbours 1 F at 1.87 Å, 3 O at 1.95–2.04 Å
Mn ×4 at 0.7479 0.7500 0.2595; neighbours 5 O at 1.94–2.14 Å, 1 F at 2.27 Å
Mn ×4 at 0.0000 0.0000 0.0000; neighbours 4 O at 1.90–1.95 Å, 2 F at 2.19 Å
O ×4 at 0.7967 0.2500 0.0074; neighbours 3 Mn at 1.90–2.14 Å, 1 Li at 1.95 Å
O ×8 at 0.5043 0.0351 0.7260; neighbours 3 Mn at 1.94 Å, 1 Li at 2.04 Å
F ×4 at 0.7217 0.7500 0.9949; neighbours 1 Li at 1.87 Å, 3 Mn at 2.19–2.27 Å
Volume 73.5 Å³ per formula unit, formation energy -1568 kJ/mol

---

ZnNO5
Space group P2_1/c (No. 14), 28 atoms in the conventional cell
Cell: a = 7.956 Å, b = 4.838 Å, c = 10.154 Å, β = 116.86 °
Zn ×4 at 0.1856 0.2871 0.8473; neighbours 6 O at 2.05–2.33 Å
N ×4 at 0.3025 0.2744 0.6261; neighbours 3 O at 1.25 Å
O ×4 at 0.2134 0.7107 0.8905; neighbours 1 O at 1.32 Å, 1 Zn at 2.09 Å
O ×4 at 0.4027 0.2769 0.5604; neighbours 1 N at 1.25 Å, 1 Zn at 2.09 Å
O ×4 at 0.1287 0.2443 0.5530; neighbours 1 N at 1.25 Å, 1 Zn at 2.33 Å
O ×4 at 0.3767 0.3022 0.7636; neighbours 1 N at 1.25 Å, 1 Zn at 2.05 Å
O ×4 at 0.0971 0.8873 0.7921; neighbours 1 O at 1.32 Å, 2 Zn at 2.05–2.10 Å
Volume 87.2 Å³ per formula unit, formation energy -336 kJ/mol